## Crystal structures (computed, machine-learned potential, ±1.2 kcal/mol per atom)

RbMnN2
Space group Pbcm (No. 57), 32 atoms in the conventional cell
Cell: a = 8.019 Å, b = 5.679 Å, c = 11.358 Å
Rb ×4; neighbours 12 N at 3.31–3.35 Å
Rb ×4; neighbours 12 N at 3.30–3.35 Å
Mn ×4; neighbours 4 N at 1.74 Å
Mn ×4; neighbours 4 N at 1.74 Å
N ×4; neighbours 2 Mn at 1.74 Å, 6 Rb at 3.30–3.35 Å
N ×8; neighbours 2 Mn at 1.74 Å, 6 Rb at 3.31–3.35 Å
N ×4; neighbours 2 Mn at 1.74 Å, 6 Rb at 3.32–3.34 Å
Volume 64.7 Å³ per formula unit, formation energy -13 kcal/mol

RbMnN
Space group C2/m (No. 12), 12 atoms in the conventional cell
Cell: a = 13.445 Å, b = 3.770 Å, c = 5.950 Å, β = 115.43 °
Rb ×4; neighbours 3 N at 2.94–3.09 Å
Mn ×4; neighbours 3 N at 1.91–2.01 Å, 2 Mn at 2.53 Å
N ×4; neighbours 3 Mn at 1.91–2.01 Å, 3 Rb at 2.94–3.09 Å
Volume 68.1 Å³ per formula unit, formation energy -6 kcal/mol

MnReN2
Space group Pna2_1 (No. 33), 16 atoms in the conventional cell
Cell: a = 4.938 Å, b = 6.453 Å, c = 5.468 Å
Mn ×4; neighbours 4 N at 1.95–2.00 Å
Re ×4; neighbours 4 N at 1.95–2.03 Å, 2 Re at 2.74 Å
N ×4; neighbours 2 Mn at 1.95–1.97 Å, 2 Re at 1.95–2.03 Å
N ×4; neighbours 2 Mn at 1.97–2.00 Å, 2 Re at 1.97 Å
Volume 43.6 Å³ per formula unit, formation energy 8 kcal/mol

MnRhN2
Space group Pna2_1 (No. 33), 16 atoms in the conventional cell
Cell: a = 5.047 Å, b = 6.016 Å, c = 5.418 Å
Mn ×4; neighbours 4 N at 1.81–1.87 Å, 1 Rh at 2.73 Å
Rh ×4; neighbours 4 N at 2.01–2.04 Å, 1 Mn at 2.73 Å
N ×4; neighbours 2 Mn at 1.83–1.87 Å, 2 Rh at 2.01–2.03 Å
N ×4; neighbours 2 Mn at 1.81–1.84 Å, 2 Rh at 2.03 Å
Volume 41.1 Å³ per formula unit, formation energy 17 kcal/mol

Mn12Rh4N
Space group P2/m (No. 10), 17 atoms in the conventional cell
Cell: a = 4.421 Å, b = 5.455 Å, c = 9.439 Å, β = 90.04 °
Mn ×2; neighbours 1 N at 1.98 Å, 6 Mn at 2.65–2.78 Å, 4 Rh at 2.67–2.73 Å
Mn ×2; neighbours 8 Mn at 2.66–2.76 Å, 4 Rh at 2.66–2.73 Å
Mn ×4; neighbours 8 Mn at 2.65–2.77 Å, 4 Rh at 2.68–2.70 Å
Mn ×4; neighbours 1 N at 1.98 Å, 6 Mn at 2.63–2.78 Å, 4 Rh at 2.65–2.76 Å
Rh ×2; neighbours 12 Mn at 2.65–2.76 Å
Rh ×2; neighbours 12 Mn at 2.67–2.76 Å
N ×1; neighbours 6 Mn at 1.98 Å
Volume 227.6 Å³ per formula unit, formation energy -76 kcal/mol

Mn2RuN3
Space group C2/c (No. 15), 48 atoms in the conventional cell
Cell: a = 5.207 Å, b = 10.775 Å, c = 8.571 Å, β = 90.66 °
Mn ×8; neighbours 5 N at 1.85–2.07 Å, 3 Mn at 2.66–2.76 Å
Mn ×8; neighbours 5 N at 1.92–2.12 Å, 1 Ru at 2.57 Å, 2 Mn at 2.66–2.73 Å
Ru ×8; neighbours 4 N at 1.96–2.14 Å, 1 Mn at 2.57 Å, 1 Ru at 2.61 Å
N ×4; neighbours 4 Mn at 2.07–2.12 Å, 2 Ru at 2.14 Å
N ×8; neighbours 4 Mn at 1.95–2.09 Å, 1 Ru at 1.96 Å
N ×8; neighbours 3 Mn at 1.85–1.98 Å, 1 Ru at 2.02 Å
N ×4; neighbours 2 Mn at 1.97 Å, 2 Ru at 2.05 Å
Volume 60.1 Å³ per formula unit, formation energy 30 kcal/mol

## Crystal structure (±0.03 eV per atom)

### Mn4N2Se3
Space group Pnma (No. 62), 36 atoms in the conventional cell
Cell: a = 6.129 Å, b = 10.242 Å, c = 9.437 Å
Mn ×4 at 0.5104 0.7500 0.8442
Mn ×4 at 0.7744 0.7500 0.3943
Mn ×8 at 0.6974 0.9655 0.0755
Se ×4 at 0.8678 0.7500 0.1390
Se ×8 at 0.5611 0.0636 0.3287
N ×8 at 0.5583 0.1218 0.0066
Volume 148.1 Å³ per formula unit, formation energy -3.79 eV per formula unit